## Crystal structure (calculated, ±0.05 eV/atom)

### NaAlSi
Space group P4/nmm (No. 129), 6 atoms in the conventional cell, origin choice 2
Cell: a = 4.102 Å, c = 7.295 Å
Na ×2 at 0.7500 0.7500 0.6357; neighbours 5 Si at 3.11 Å, 4 Al at 3.36 Å, 8 Na at 3.51–4.10 Å
Al ×2 at 0.2500 0.7500 0.0000; neighbours 4 Si at 2.56 Å, 4 Al at 2.90 Å, 4 Na at 3.36 Å
Si ×2 at 0.7500 0.7500 0.2098; neighbours 4 Al at 2.56 Å, 5 Na at 3.11 Å
Volume 61.4 Å³ per formula unit, formation energy -0.124 eV/atom
Same arrangement of atoms: KMgSb, KCdAs, YMnSi